# Crystal structures (calculated, ±0.03 eV per atom)

TlLuO2
Space group R-3m (No. 166), 12 atoms in the conventional cell
Cell: a = 3.387 Å, c = 19.210 Å
Lu ×3 at 0.3333 0.6667 0.1667
Tl ×3 at 0.0000 0.0000 0.0000
O ×6 at 0.0000 0.0000 0.2242
Volume 63.6 Å³ per formula unit, formation energy −10.30 eV per formula unit
Same arrangement of atoms: CsEuS2, RbScO2, La2CCl, Ba2NCl

MgTiO2
Space group C2/m (No. 12), 32 atoms in the conventional cell
Cell: a = 15.405 Å, b = 2.888 Å, c = 10.255 Å, β = 131.63 °
Mg ×4 at 0.1754 0.5000 0.1446
Mg ×4 at 0.9826 0.0000 0.8415
Ti ×4 at 0.8690 0.5000 0.1999
Ti ×4 at 0.3207 0.5000 0.4950
O ×4 at 0.6526 0.5000 0.6898
O ×4 at 0.0341 0.5000 0.3171
O ×4 at 0.8359 0.0000 0.0132
O ×4 at 0.1905 0.0000 0.3038
Volume 42.6 Å³ per formula unit, formation energy −10.29 eV per formula unit